# Crystal structures (calculated, machine-learned potential, ±0.05 eV/atom)

### Sc2Pt
Space group Pnma (No. 62), 12 atoms in the conventional cell
Cell: a = 6.546 Å, b = 4.482 Å, c = 8.195 Å
Sc ×4; neighbours 5 Pt at 2.71–3.30 Å, 10 Sc at 3.16–3.65 Å
Sc ×4; neighbours 4 Pt at 2.67–2.76 Å, 8 Sc at 3.16–3.39 Å
Pt ×4; neighbours 9 Sc at 2.67–3.30 Å
Volume 60.1 Å³ per formula unit, formation energy -0.943 eV/atom

### PrFeSb2
Space group P4/nmm (No. 129), 8 atoms in the conventional cell
Cell: a = 4.226 Å, c = 10.561 Å
Pr ×2; neighbours 8 Sb at 3.19–3.28 Å, 4 Fe at 3.48 Å, 4 Pr at 4.23 Å
Fe ×2; neighbours 4 Sb at 2.69 Å, 4 Fe at 2.99 Å, 4 Pr at 3.48 Å
Sb ×2; neighbours 4 Sb at 2.99 Å, 4 Pr at 3.28 Å
Sb ×2; neighbours 4 Fe at 2.69 Å, 4 Pr at 3.19 Å
Volume 94.3 Å³ per formula unit, formation energy -0.716 eV/atom

### Tl2MgFe2S4
Space group P-1 (No. 2), 9 atoms in the conventional cell
Cell: a = 5.141 Å, b = 6.172 Å, c = 7.066 Å, α = 92.58 °, β = 111.24 °, γ = 100.60 °
Mg ×1; neighbours 4 S at 2.47–2.57 Å
Tl ×2; neighbours 5 S at 2.97–3.29 Å
Fe ×2; neighbours 4 S at 2.31–2.37 Å, 2 Fe at 2.58–2.60 Å
S ×2; neighbours 2 Fe at 2.34–2.37 Å, 1 Mg at 2.47 Å, 3 Tl at 2.97–3.29 Å
S ×2; neighbours 2 Fe at 2.31–2.36 Å, 1 Mg at 2.57 Å, 2 Tl at 3.17–3.28 Å
Volume 203.9 Å³ per formula unit, formation energy -0.577 eV/atom

### CsLuS2O8
Space group P-1 (No. 2), 24 atoms in the conventional cell
Cell: a = 4.634 Å, b = 8.430 Å, c = 9.252 Å, α = 88.80 °, β = 89.61 °, γ = 81.87 °
Cs ×2; neighbours 11 O at 3.05–4.04 Å
Lu ×2; neighbours 8 O at 2.15–2.93 Å
S ×2; neighbours 4 O at 1.44–1.51 Å
S ×2; neighbours 4 O at 1.45–1.48 Å
O ×2; neighbours 1 S at 1.48 Å, 2 Lu at 2.33–2.93 Å
O ×2; neighbours 1 S at 1.48 Å, 1 Lu at 2.15 Å, 1 Cs at 3.18 Å
O ×2; neighbours 1 S at 1.45 Å, 3 Cs at 3.05–3.19 Å
O ×2; neighbours 1 S at 1.44 Å, 4 Cs at 3.08–4.04 Å
O ×2; neighbours 1 S at 1.46 Å, 1 Lu at 2.21 Å, 1 Cs at 4.01 Å
O ×2; neighbours 1 S at 1.51 Å, 2 Lu at 2.30–2.47 Å
O ×2; neighbours 1 S at 1.47 Å, 1 Lu at 2.24 Å, 1 Cs at 3.53 Å
O ×2; neighbours 1 S at 1.48 Å, 1 Lu at 2.20 Å, 1 Cs at 3.38 Å
Volume 178.8 Å³ per formula unit, formation energy -2.346 eV/atom

### Li2Te
Space group Fm-3m (No. 225), 12 atoms in the conventional cell
Cell: a = 6.454 Å
Li ×8; neighbours 4 Te at 2.79 Å
Te ×4; neighbours 8 Li at 2.79 Å
Volume 67.2 Å³ per formula unit, formation energy -1.201 eV/atom

### Mg6LaCe
Space group P4/mmm (No. 123), 8 atoms in the conventional cell
Cell: a = 6.799 Å, c = 4.726 Å
La ×1; neighbours 12 Mg at 3.38–3.40 Å, 2 La at 4.73 Å, 4 Ce at 4.81 Å
Ce ×1; neighbours 12 Mg at 3.36–3.40 Å, 2 Ce at 4.73 Å, 4 La at 4.81 Å
Mg ×2; neighbours 8 Mg at 3.37 Å, 2 Ce at 3.40 Å, 2 La at 3.40 Å
Mg ×4; neighbours 2 Ce at 3.36 Å, 8 Mg at 3.37–3.42 Å, 2 La at 3.38 Å
Volume 218.4 Å³ per formula unit, formation energy -0.062 eV/atom